Relaxed crystal structures (calculated, ±0.7 kcal/mol per atom)

TiBrO
Space group P-1 (No. 2), 24 atoms in the conventional cell
Cell: a = 4.025 Å, b = 10.282 Å, c = 12.109 Å, α = 99.66 °, β = 95.86 °, γ = 95.32 °
Ti ×2 at 0.0270 0.8072 0.6814; neighbours 1 O at 2.01 Å, 3 Br at 2.57–2.73 Å, 3 Ti at 2.60–2.86 Å
Ti ×2 at 0.4502 0.8523 0.5403; neighbours 4 O at 2.05–2.20 Å, 2 Ti at 2.60–2.86 Å, 2 Br at 2.63–2.70 Å
Ti ×2 at 0.9594 0.9204 0.3660; neighbours 4 O at 2.02–2.22 Å, 2 Br at 2.63–2.66 Å, 2 Ti at 2.69–2.80 Å
Ti ×2 at 0.4534 0.9860 0.2311; neighbours 1 O at 2.02 Å, 3 Br at 2.56–2.66 Å, 3 Ti at 2.69–2.83 Å
Br ×2 at 0.5074 0.3625 0.3705; neighbours 3 Ti at 2.59–2.73 Å
Br ×2 at 0.8913 0.8282 0.1478; neighbours 3 Ti at 2.63–2.66 Å
Br ×2 at 0.0906 0.6722 0.3720; neighbours 2 Ti at 2.66–2.70 Å
Br ×2 at 0.6717 0.1556 0.1161; neighbours 2 Ti at 2.56–2.57 Å
O ×2 at 0.5238 0.0565 0.6112; neighbours 5 Ti at 2.02–2.20 Å
O ×2 at 0.1619 0.4472 0.1035; neighbours 1 O at 1.20 Å
O ×2 at 0.0405 0.1085 0.4566; neighbours 5 Ti at 2.01–2.22 Å
O ×2 at 0.6024 0.4680 0.8808; neighbours 1 O at 1.20 Å
Volume 61.0 Å³ per formula unit, formation energy -99 kcal/mol

Na2MgCu4Nb2S8
Space group P1 (No. 1), 17 atoms in the conventional cell
Cell: a = 5.873 Å, b = 7.102 Å, c = 7.995 Å, α = 76.21 °, β = 81.25 °, γ = 85.03 °
Na ×1 at 0.2398 0.6718 0.4269; neighbours 6 S at 2.79–3.13 Å
Na ×1 at 0.7976 0.3280 0.6029; neighbours 6 S at 2.68–3.39 Å
Mg ×1 at 0.2243 0.0803 0.9204; neighbours 5 S at 2.46–2.65 Å
Nb ×1 at 0.7406 0.3096 0.1887; neighbours 4 S at 2.30–2.35 Å, 1 Cu at 2.74 Å
Nb ×1 at 0.7709 0.6323 0.8846; neighbours 6 S at 2.39–2.72 Å
Cu ×1 at 0.7274 0.9988 0.9913; neighbours 4 S at 2.30–2.66 Å
Cu ×1 at 0.6848 0.9775 0.4463; neighbours 3 S at 2.17–2.31 Å, 1 Nb at 2.74 Å
Cu ×1 at 0.2297 0.3008 0.2041; neighbours 4 S at 2.33–2.45 Å
Cu ×1 at 0.2782 0.7069 0.8133; neighbours 4 S at 2.30–2.50 Å
S ×1 at 0.9587 0.5646 0.1860; neighbours 2 Nb at 2.30–2.72 Å, 1 Cu at 2.34 Å, 2 Na at 2.98–3.39 Å
S ×1 at 0.0861 0.4272 0.7939; neighbours 1 Nb at 2.39 Å, 1 Cu at 2.41 Å, 1 Mg at 2.54 Å, 2 Na at 2.68–3.08 Å
S ×1 at 0.5376 0.3078 0.9584; neighbours 2 Nb at 2.34–2.68 Å, 2 Cu at 2.35–2.45 Å, 1 Mg at 2.65 Å, 1 Na at 2.99 Å
S ×1 at 0.4519 0.7705 0.0604; neighbours 2 Cu at 2.30–2.50 Å, 1 Nb at 2.45 Å, 1 Mg at 2.58 Å, 1 Na at 2.95 Å
S ×1 at 0.9831 0.9457 0.7566; neighbours 2 Cu at 2.30–2.33 Å, 1 Mg at 2.46 Å, 1 Nb at 2.56 Å, 1 Na at 2.89 Å
S ×1 at 0.9901 0.0304 0.2250; neighbours 3 Cu at 2.31–2.66 Å, 1 Nb at 2.35 Å, 1 Mg at 2.57 Å, 1 Na at 3.06 Å
S ×1 at 0.5992 0.6953 0.6118; neighbours 2 Cu at 2.17–2.30 Å, 1 Nb at 2.47 Å, 2 Na at 2.78–2.79 Å
S ×1 at 0.4539 0.2526 0.4294; neighbours 2 Cu at 2.27–2.33 Å, 1 Nb at 2.34 Å, 2 Na at 2.77–3.13 Å
Volume 319.6 Å³ per formula unit, formation energy -341 kcal/mol

KNa2GaO3
Space group Pnma (No. 62), 28 atoms in the conventional cell
Cell: a = 6.476 Å, b = 6.104 Å, c = 10.141 Å
K ×4 at 0.6591 0.2500 0.4635; neighbours 7 O at 2.71–3.22 Å
Na ×8 at 0.9892 0.9902 0.2684; neighbours 5 O at 2.29–2.72 Å
Ga ×4 at 0.8313 0.7500 0.5108; neighbours 4 O at 1.82–1.88 Å
O ×4 at 0.7201 0.7500 0.6756; neighbours 1 Ga at 1.82 Å, 4 Na at 2.29–2.53 Å, 2 K at 2.83–3.02 Å
O ×4 at 0.5000 0.0000 0.0000; neighbours 2 Ga at 1.88 Å, 2 Na at 2.35 Å, 2 K at 2.71 Å
O ×4 at 0.1690 0.7500 0.1361; neighbours 1 Ga at 1.82 Å, 4 Na at 2.30–2.72 Å, 3 K at 2.75–3.22 Å
Volume 100.2 Å³ per formula unit, formation energy -311 kcal/mol

Ca2CO3F2
Space group Pbcn (No. 60), 32 atoms in the conventional cell
Cell: a = 7.606 Å, b = 7.522 Å, c = 6.465 Å
Ca ×8 at 0.8244 0.3386 0.5334; neighbours 4 F at 2.31–2.42 Å, 5 O at 2.35–2.85 Å
C ×4 at 0.5000 0.4720 0.7500; neighbours 3 O at 1.28–1.29 Å
O ×8 at 0.3669 0.4447 0.3213; neighbours 1 C at 1.28 Å, 3 Ca at 2.35–2.83 Å
O ×4 at 0.0000 0.1998 0.2500; neighbours 1 C at 1.29 Å, 4 Ca at 2.50–2.85 Å
F ×8 at 0.8799 0.3791 0.8981; neighbours 4 Ca at 2.31–2.42 Å
Volume 92.5 Å³ per formula unit, formation energy -584 kcal/mol

---

Relaxed crystal structures (±0.05 eV/atom)

BaRu2As2
Space group I4/mmm (No. 139), 10 atoms in the conventional cell
Cell: a = 4.140 Å, c = 12.154 Å
Ba ×2 at 0.0000 0.0000 0.0000; neighbours 8 As at 3.43 Å, 8 Ru at 3.68 Å, 4 Ba at 4.14 Å
As ×4 at 0.0000 0.0000 0.6472; neighbours 4 Ru at 2.42 Å, 4 Ba at 3.43 Å
Ru ×4 at 0.5000 0.0000 0.7500; neighbours 4 As at 2.42 Å, 4 Ru at 2.93 Å, 4 Ba at 3.68 Å
Volume 104.2 Å³ per formula unit, formation energy -0.751 eV/atom

KBaSb
Space group F-43m (No. 216), 12 atoms in the conventional cell
Cell: a = 7.746 Å
K ×4 at 0.0000 0.0000 0.0000; neighbours 4 Sb at 3.35 Å, 4 Ba at 3.35 Å
Ba ×4 at 0.2500 0.7500 0.2500; neighbours 4 K at 3.35 Å, 6 Sb at 3.87 Å
Sb ×4 at 0.2500 0.7500 0.7500; neighbours 4 K at 3.35 Å, 6 Ba at 3.87 Å
Volume 116.2 Å³ per formula unit, formation energy -0.598 eV/atom

Li3Fe2Si2O8
Space group Pc (No. 7), 30 atoms in the conventional cell
Cell: a = 7.897 Å, b = 5.578 Å, c = 7.676 Å, β = 110.86 °
Li ×2 at 0.0429 0.3271 0.9516; neighbours 4 O at 1.83–2.06 Å
Li ×2 at 0.4629 0.8395 0.6464; neighbours 5 O at 1.99–2.30 Å
Li ×2 at 0.9165 0.2031 0.6039; neighbours 4 O at 1.88–2.07 Å
Fe ×2 at 0.1590 0.8372 0.8480; neighbours 5 O at 2.00–2.38 Å
Fe ×2 at 0.5745 0.3410 0.5341; neighbours 5 O at 1.89–2.12 Å
Si ×2 at 0.7468 0.1640 0.9515; neighbours 4 O at 1.62–1.64 Å
Si ×2 at 0.2736 0.3403 0.7154; neighbours 4 O at 1.62–1.64 Å
O ×2 at 0.0898 0.6389 0.0295; neighbours 1 Si at 1.64 Å, 2 Li at 1.83–1.88 Å, 1 Fe at 2.00 Å
O ×2 at 0.6668 0.8895 0.9097; neighbours 1 Si at 1.64 Å, 1 Fe at 1.90 Å, 2 Li at 2.07–2.11 Å
O ×2 at 0.2215 0.1877 0.8686; neighbours 1 Si at 1.62 Å, 2 Li at 1.91–2.30 Å, 1 Fe at 2.01 Å
O ×2 at 0.3455 0.6121 0.7860; neighbours 1 Si at 1.64 Å, 1 Li at 2.08 Å, 2 Fe at 2.11 Å
O ×2 at 0.7804 0.2814 0.7710; neighbours 1 Si at 1.64 Å, 1 Fe at 1.99 Å, 2 Li at 1.99–2.06 Å
O ×2 at 0.4092 0.1939 0.6340; neighbours 1 Si at 1.64 Å, 2 Fe at 1.92–2.38 Å, 1 Li at 2.02 Å
O ×2 at 0.6142 0.6739 0.5237; neighbours 1 Si at 1.62 Å, 1 Fe at 1.89 Å, 1 Li at 1.99 Å
O ×2 at 0.9508 0.8627 0.6044; neighbours 1 Si at 1.63 Å, 2 Li at 1.91 Å, 1 Fe at 2.01 Å
Volume 158.0 Å³ per formula unit, formation energy -2.464 eV/atom